## Lowest-energy products of mixtures of solids, 0 K (calculated, machine-learned potential)

2 TmBr3 + 2 Eu -> Tm + 2 EuBr2 + TmBr2   -4.58 ± 0.2 eV
ScN + Pr: no products of lower energy found
ScCl3 + Ti: no products of lower energy found
PtTe2 + Pr2Te3: no products of lower energy found